Relaxed crystal structures (computed, ±3 kJ/mol per atom)

OsAsS
Space group P2_1/c (No. 14), 12 atoms in the conventional cell
Cell: a = 5.909 Å, b = 5.890 Å, c = 5.956 Å, β = 111.12 °
As ×4 at 0.1499 0.8730 0.8741
Os ×4 at 0.2829 0.4951 0.7968
S ×4 at 0.3426 0.1265 0.6874
Volume 48.3 Å³ per formula unit, formation energy -120 kJ/mol

Er4B6O15
Space group C2/c (No. 15), 100 atoms in the conventional cell
Cell: a = 11.579 Å, b = 4.340 Å, c = 18.672 Å, β = 96.66 °
Er ×8 at 0.1370 0.7866 0.3038
Er ×8 at 0.1332 0.7938 0.0989
B ×8 at 0.1691 0.8102 0.4746
B ×8 at 0.0960 0.2950 0.4129
B ×8 at 0.0681 0.2700 0.1945
O ×8 at 0.1278 0.1228 0.4795
O ×8 at 0.0834 0.6289 0.4298
O ×8 at 0.0651 0.5978 0.1970
O ×8 at 0.0151 0.1748 0.1210
O ×8 at 0.1820 0.1292 0.2041
O ×8 at 0.1797 0.2604 0.3613
O ×8 at 0.2905 0.7970 0.4502
O ×4 at 0.5000 0.3699 0.7500
Volume 233.0 Å³ per formula unit, formation energy -7989 kJ/mol